# Crystal structures (calculated, ±5 kJ/mol per atom)

### TaPtAl
Space group F-43m (No. 216), 12 atoms in the conventional cell
Cell: a = 6.078 Å
Ta ×4; neighbours 4 Al at 2.63 Å, 4 Pt at 2.63 Å
Al ×4; neighbours 4 Ta at 2.63 Å, 6 Pt at 3.04 Å
Pt ×4; neighbours 4 Ta at 2.63 Å, 6 Al at 3.04 Å
Volume 56.1 Å³ per formula unit, formation energy 24 kJ/mol

### Hg3As2O8
Space group P2_1/c (No. 14), 52 atoms in the conventional cell
Cell: a = 9.991 Å, b = 11.681 Å, c = 6.497 Å, β = 99.85 °
Hg ×4; neighbours 5 O at 2.09–2.49 Å
Hg ×4; neighbours 5 O at 2.04–2.70 Å
Hg ×4; neighbours 6 O at 2.10–2.78 Å
As ×4; neighbours 4 O at 1.66–1.71 Å
As ×4; neighbours 4 O at 1.66–1.70 Å
O ×4; neighbours 1 As at 1.66 Å, 2 Hg at 2.49–2.56 Å
O ×4; neighbours 1 As at 1.70 Å, 2 Hg at 2.11–2.54 Å
O ×4; neighbours 1 As at 1.70 Å, 2 Hg at 2.09–2.48 Å
O ×4; neighbours 1 As at 1.71 Å, 2 Hg at 2.10–2.70 Å
O ×4; neighbours 1 As at 1.66 Å, 2 Hg at 2.48 Å
O ×4; neighbours 1 As at 1.70 Å, 2 Hg at 2.12–2.60 Å
O ×4; neighbours 1 As at 1.70 Å, 2 Hg at 2.04–2.78 Å
O ×4; neighbours 1 As at 1.70 Å, 2 Hg at 2.06–2.64 Å
Volume 186.8 Å³ per formula unit, formation energy -1326 kJ/mol

### MgMn6O12
Space group Cc (No. 9), 76 atoms in the conventional cell
Cell: a = 9.681 Å, b = 5.651 Å, c = 14.148 Å, β = 93.47 °
Mg ×4; neighbours 6 O at 1.95–2.16 Å
Mn ×4; neighbours 6 O at 1.88–2.44 Å, 1 Mn at 2.82 Å
Mn ×4; neighbours 6 O at 1.87–2.39 Å, 1 Mn at 2.82 Å
Mn ×4; neighbours 6 O at 1.85–2.00 Å
Mn ×4; neighbours 6 O at 1.82–1.96 Å
Mn ×4; neighbours 6 O at 1.84–1.97 Å, 1 Mn at 2.80 Å
Mn ×4; neighbours 6 O at 1.84–1.96 Å, 1 Mn at 2.80 Å
O ×4; neighbours 3 Mn at 1.86–1.89 Å
O ×4; neighbours 3 Mn at 1.86–1.88 Å
O ×4; neighbours 3 Mn at 1.93–2.00 Å, 1 Mg at 2.06 Å
O ×4; neighbours 3 Mn at 1.82–1.89 Å
O ×4; neighbours 3 Mn at 1.85–2.12 Å
O ×4; neighbours 3 Mn at 1.84–2.16 Å
O ×4; neighbours 3 Mn at 1.86–2.39 Å, 1 Mg at 2.16 Å
O ×4; neighbours 3 Mn at 1.85–2.44 Å, 1 Mg at 2.16 Å
O ×4; neighbours 3 Mn at 1.92–1.96 Å, 1 Mg at 1.95 Å
O ×4; neighbours 3 Mn at 1.86–1.94 Å
O ×4; neighbours 3 Mn at 1.92–1.97 Å, 1 Mg at 2.03 Å
O ×4; neighbours 3 Mn at 1.92–1.97 Å, 1 Mg at 2.03 Å
Volume 193.1 Å³ per formula unit, formation energy -3697 kJ/mol

### Be2CoN2F14
Space group P2_1/c (No. 14), 38 atoms in the conventional cell
Cell: a = 4.946 Å, b = 17.913 Å, c = 6.629 Å, β = 116.78 °
Be ×4; neighbours 3 F at 1.41–1.53 Å
Co ×2; neighbours 6 F at 1.67–1.93 Å
N ×4; neighbours 3 F at 1.35–1.42 Å
F ×4; neighbours 1 N at 1.35 Å
F ×4; neighbours 1 N at 1.42 Å
F ×4; neighbours 1 Be at 1.53 Å, 1 Co at 1.93 Å
F ×4; neighbours 1 Be at 1.41 Å
F ×4; neighbours 1 Be at 1.53 Å, 1 Co at 1.90 Å
F ×4; neighbours 1 Co at 1.67 Å
F ×4; neighbours 1 N at 1.35 Å
Volume 262.1 Å³ per formula unit, formation energy -2884 kJ/mol

### BaInSnNbO6
Space group F-43m (No. 216), 40 atoms in the conventional cell
Cell: a = 8.190 Å
Ba ×4; neighbours 12 O at 2.90 Å
Nb ×4; neighbours 6 O at 1.97 Å
In ×4; neighbours 6 O at 2.12 Å
Sn ×4; neighbours 12 O at 2.90 Å
O ×24; neighbours 1 Nb at 1.97 Å, 1 In at 2.12 Å, 2 Sn at 2.90 Å, 2 Ba at 2.90 Å
Volume 137.3 Å³ per formula unit, formation energy -2311 kJ/mol

### Ce3Ir
Space group Pnma (No. 62), 16 atoms in the conventional cell
Cell: a = 7.233 Å, b = 9.795 Å, c = 6.379 Å
Ce ×8; neighbours 3 Ir at 2.88–3.42 Å, 12 Ce at 3.49–5.10 Å
Ce ×4; neighbours 3 Ir at 2.83–3.79 Å, 12 Ce at 3.62–3.97 Å
Ir ×4; neighbours 9 Ce at 2.83–3.79 Å
Volume 113.0 Å³ per formula unit, formation energy -167 kJ/mol


# Crystal structures (±0.7 kcal/mol per atom)

MgBr2O6
Space group C2/m (No. 12), 18 atoms in the conventional cell
Cell: a = 9.703 Å, b = 5.596 Å, c = 6.053 Å, β = 118.03 °
Mg ×2 at 0.0000 0.0000 0.5000; neighbours 6 O at 2.09 Å
Br ×4 at 0.1396 0.5000 0.4059; neighbours 3 O at 1.65 Å
O ×4 at 0.2564 0.5000 0.2774; neighbours 1 Br at 1.65 Å, 1 Mg at 2.10 Å
O ×8 at 0.4753 0.7678 0.7207; neighbours 1 Br at 1.65 Å, 1 Mg at 2.09 Å
Volume 145.0 Å³ per formula unit, formation energy -108 kcal/mol

---

Ag2HgSnSe4
Space group Pmn2_1 (No. 31), 16 atoms in the conventional cell
Cell: a = 8.324 Å, b = 7.434 Å, c = 7.021 Å
Ag ×4 at 0.7560 0.3246 0.4968; neighbours 4 Se at 2.60–2.66 Å
Sn ×2 at 0.0000 0.8336 0.4780; neighbours 4 Se at 2.52–2.54 Å
Hg ×2 at 0.0000 0.1461 0.9707; neighbours 4 Se at 2.60–2.67 Å
Se ×2 at 0.0000 0.1504 0.3515; neighbours 1 Sn at 2.52 Å, 2 Ag at 2.62 Å, 1 Hg at 2.67 Å
Se ×2 at 0.0000 0.8189 0.8388; neighbours 1 Sn at 2.54 Å, 1 Hg at 2.60 Å, 2 Ag at 2.63 Å
Se ×4 at 0.7453 0.3398 0.8661; neighbours 1 Sn at 2.54 Å, 2 Ag at 2.60–2.66 Å, 1 Hg at 2.67 Å
Volume 217.2 Å³ per formula unit, formation energy -55 kcal/mol

---

CdSiO3
Space group Pm-3m (No. 221), 5 atoms in the conventional cell
Cell: a = 3.556 Å
Cd ×1 at 0.0000 0.0000 0.0000; neighbours 12 O at 2.51 Å
Si ×1 at 0.5000 0.5000 0.5000; neighbours 6 O at 1.78 Å
O ×3 at 0.5000 0.5000 0.0000; neighbours 2 Si at 1.78 Å, 4 Cd at 2.51 Å
Volume 45.0 Å³ per formula unit, formation energy -250 kcal/mol

---

Ba2GaS4
Space group P2_1/c (No. 14), 56 atoms in the conventional cell
Cell: a = 12.662 Å, b = 6.169 Å, c = 19.742 Å, β = 104.38 °
Ba ×4 at 0.6056 0.7355 0.2133; neighbours 8 S at 3.12–3.99 Å
Ba ×4 at 0.6471 0.2416 0.0494; neighbours 8 S at 3.15–3.48 Å
Ba ×4 at 0.8831 0.7346 0.0369; neighbours 8 S at 3.10–3.31 Å
Ba ×4 at 0.9747 0.7307 0.3121; neighbours 9 S at 3.13–3.49 Å
Ga ×4 at 0.6161 0.8175 0.4011; neighbours 4 S at 2.24–2.31 Å
Ga ×4 at 0.1968 0.8128 0.1013; neighbours 4 S at 2.22–2.34 Å
S ×4 at 0.8135 0.9041 0.1724; neighbours 1 S at 2.11 Å, 5 Ba at 3.12–3.48 Å
S ×4 at 0.8136 0.5620 0.1719; neighbours 1 S at 2.11 Å, 5 Ba at 3.13–3.42 Å
S ×4 at 0.5399 0.2348 0.1777; neighbours 1 Ga at 2.25 Å, 4 Ba at 3.16–3.23 Å
S ×4 at 0.6157 0.7451 0.0128; neighbours 1 Ga at 2.24 Å, 5 Ba at 3.15–3.99 Å
S ×4 at 0.6305 0.1861 0.3845; neighbours 2 Ga at 2.27–2.31 Å, 2 Ba at 3.15–3.24 Å
S ×4 at 0.7698 0.6809 0.3730; neighbours 2 Ga at 2.31–2.34 Å, 3 Ba at 3.13–3.33 Å
S ×4 at 0.0818 0.7248 0.1653; neighbours 1 Ga at 2.22 Å, 4 Ba at 3.10–3.49 Å
S ×4 at 0.1107 0.7326 0.4840; neighbours 1 Ga at 2.32 Å, 5 Ba at 3.10–3.40 Å
Volume 186.7 Å³ per formula unit, formation energy -294 kcal/mol